Mixtures of solids and their lowest-energy products at 0 K (calculated, machine-learned potential)

MoSe2 + OsSe2: no products of lower energy found
Na2Te + Sc2Te3: no products of lower energy found
10 CoS + 5 Pt -> CoPt3 + Co9S8 + 2 PtS   -56 ± 20 kcal/mol
UF6 + PF5: no products of lower energy found

* * *

AlMo3Se2ClO8 polymorphs (±10 kJ/mol)

1) P1, 202.7 Å³ per formula unit, relative energy 0.0 kJ/mol; a = 6.279 Å, b = 7.502 Å, c = 8.992 Å, α = 104.7 °, β = 94.0 °, γ = 96.1 °
   Al: 6 O at 1.83–2.14 Å
   Mo: 3 to 4 O at 1.86–2.63 Å, 0 to 2 Cl at 2.42–2.50 Å, 0 to 1 Mo at 2.17–2.29 Å, 0 to 1 Se at 2.44 Å
   Se: 2 to 3 O at 1.66–1.86 Å, 0 to 1 Mo at 2.44 Å
   Cl: 2 Mo at 2.42–2.50 Å
   O: 0 to 1 Al at 1.83–2.14 Å, 1 to 3 Mo at 1.86–2.63 Å, 0 to 1 Se at 1.66–1.86 Å

2) P1, 199.4 Å³ per formula unit, relative energy 61.6 kJ/mol; a = 6.239 Å, b = 7.040 Å, c = 9.741 Å, α = 111.1 °, β = 92.2 °, γ = 90.4 °
   Al: 6 O at 1.78–2.02 Å
   Mo: 3 to 4 O at 1.86–2.35 Å, 0 to 2 Cl at 2.49–2.60 Å, 0 to 2 Mo at 2.20–2.72 Å
   Se: 2 to 3 O at 1.69–1.81 Å
   Cl: 2 Mo at 2.49–2.60 Å
   O: 0 to 1 Al at 1.78–2.02 Å, 1 to 3 Mo at 1.86–2.35 Å, 0 to 1 Se at 1.69–1.81 Å